# NaMgBi3V2O10 polymorphs (calculated, ±3 kcal/mol)

a) P1, 267.4 Å³ per formula unit, energy above the lowest 10.7 kcal/mol
   Na: 5 O at 2.28–2.95 Å
   Mg: 5 O at 1.97–2.14 Å
   V: 4 O at 1.70–1.91 Å
   Bi: 4 to 6 O at 2.08–2.79 Å
   O: 0 to 1 V at 1.70–1.91 Å, 0 to 1 Mg at 1.97–2.14 Å, 0 to 3 Bi at 2.08–2.79 Å, 0 to 1 Na at 2.28–2.95 Å
b) P1, 248.5 Å³ per formula unit, energy above the lowest 0.0 kcal/mol
   Na: 6 O at 2.27–2.53 Å
   Mg: 4 O at 1.92–2.00 Å
   V: 4 to 5 O at 1.67–2.02 Å
   Bi: 5 to 6 O at 2.07–2.80 Å
   O: 0 to 2 V at 1.67–2.02 Å, 1 to 3 Bi at 2.07–2.80 Å, 0 to 1 Na at 2.27–2.53 Å, 0 to 1 Mg at 1.92–2.00 Å

* * *

# NaMgBiTi2O6 polymorphs (±7 kJ/mol)

1) Cm, 169.5 Å³ per formula unit, energy above the lowest 60.6 kJ/mol; a = 7.041 Å, b = 7.683 Å, c = 6.985 Å, β = 116.2 °
   Na: 3 O at 2.27 Å
   Mg: 4 O at 1.94–1.97 Å
   Ti: 5 O at 1.76–2.01 Å
   Bi: 2 O at 2.24 Å
   O: 1 to 2 Ti at 1.76–2.01 Å, 0 to 1 Mg at 1.94–1.97 Å, 0 to 1 Bi at 2.24 Å, 0 to 1 Na at 2.27 Å
2) R3, 146.6 Å³ per formula unit, energy above the lowest 36.4 kJ/mol; a = 5.417 Å, c = 17.311 Å
   Na: 6 O at 2.42–2.43 Å
   Mg: 6 O at 2.01–2.19 Å
   Ti: 3 to 6 O at 1.83–2.17 Å, 0 to 1 Bi at 2.76 Å
   Bi: 3 O at 2.32 Å, 1 Ti at 2.76 Å
   O: 1 to 2 Ti at 1.83–2.17 Å, 1 Mg at 2.01–2.19 Å, 0 to 1 Bi at 2.32 Å, 1 Na at 2.42–2.43 Å
3) P1, 148.1 Å³ per formula unit, energy above the lowest 0.0 kJ/mol; a = 5.259 Å, b = 5.452 Å, c = 6.179 Å, α = 76.5 °, β = 68.9 °, γ = 64.2 °
   Na: 7 O at 2.32–3.00 Å
   Mg: 4 O at 1.96–2.03 Å
   Ti: 4 to 5 O at 1.78–2.06 Å
   Bi: 3 O at 2.26–2.55 Å
   O: 1 to 2 Ti at 1.78–2.06 Å, 0 to 1 Mg at 1.96–2.03 Å, 0 to 1 Bi at 2.26–2.55 Å, 1 to 2 Na at 2.32–3.00 Å
4) P1, 150.1 Å³ per formula unit, energy above the lowest 67.7 kJ/mol; a = 5.243 Å, b = 5.284 Å, c = 6.260 Å, α = 82.2 °, β = 72.8 °, γ = 65.0 °
   Na: 7 O at 2.18–3.03 Å
   Mg: 5 O at 1.95–2.26 Å
   Ti: 4 O at 1.76–2.09 Å
   Bi: 4 O at 2.20–2.80 Å
   O: 1 to 2 Ti at 1.76–2.09 Å, 0 to 1 Mg at 1.95–2.26 Å, 1 to 2 Na at 2.18–3.03 Å, 0 to 1 Bi at 2.20–2.80 Å

* * *

# NaMgCoO2 polymorphs (±0.8 kcal/mol)

1) Cm, 76.1 Å³ per formula unit, energy above the lowest 5.0 kcal/mol; a = 10.388 Å, b = 4.295 Å, c = 3.634 Å, β = 110.2 °
   Na (0.702, 0.500, 0.901): 4 O at 2.15–2.19 Å
   Mg (0.118, 0.500, 0.318): 4 O at 2.03–2.19 Å
   Co (0.895, 0.000, 0.095): 2 O at 1.76–1.81 Å
   O (0.076, 0.000, 0.277): 1 Co at 1.76 Å, 2 Mg at 2.19 Å, 2 Na at 2.19 Å
   O (0.709, 0.000, 0.909): 1 Co at 1.81 Å, 2 Mg at 2.03 Å, 2 Na at 2.15 Å
2) P2/m, 80.1 Å³ per formula unit, energy above the lowest 0.0 kcal/mol; a = 5.214 Å, b = 2.975 Å, c = 5.517 Å, β = 110.5 °
   Na (0.000, 0.500, 0.000): 4 O at 2.34 Å
   Mg (0.500, 0.500, 0.500): 4 O at 2.02 Å
   Co (0.000, 0.000, 0.500): 2 O at 1.80 Å
   O (0.237, 0.000, 0.329): 1 Co at 1.80 Å, 2 Mg at 2.02 Å, 2 Na at 2.34 Å
3) I-4m2, 79.3 Å³ per formula unit, energy above the lowest 6.7 kcal/mol; a = 4.089 Å, c = 9.484 Å
   Na (0.000, 0.000, 0.500): 4 O at 2.13 Å
   Mg (0.500, 0.500, 0.500): 4 O at 2.13 Å
   Co (0.000, 0.500, 0.750): 2 O at 1.78 Å
   O (0.500, 0.000, 0.438): 1 Co at 1.78 Å, 2 Mg at 2.13 Å, 2 Na at 2.13 Å
4) R3m, 66.9 Å³ per formula unit, energy above the lowest 6.3 kcal/mol; a = 3.180 Å, c = 22.927 Å
   Na (0.333, 0.667, 0.520): 3 O at 2.43 Å
   Mg (0.667, 0.333, 0.623): 4 O at 1.97–1.99 Å
   Co (0.333, 0.667, 0.736): 3 O at 1.94 Å
   O (0.000, 0.000, 0.590): 3 Mg at 1.99 Å, 3 Na at 2.43 Å
   O (0.667, 0.333, 0.709): 3 Co at 1.94 Å, 1 Mg at 1.97 Å
5) R3m, 63.5 Å³ per formula unit, energy above the lowest 10.3 kcal/mol; a = 3.119 Å, c = 22.604 Å
   Na (0.667, 0.333, 0.304): 6 O at 2.42 Å
   Mg (0.333, 0.667, 0.077): 3 O at 1.96 Å
   Co (0.333, 0.667, 0.200): 3 O at 1.94 Å
   O (0.000, 0.000, 0.233): 3 Co at 1.94 Å, 3 Na at 2.42 Å
   O (0.667, 0.333, 0.043): 3 Mg at 1.96 Å, 3 Na at 2.43 Å
6) R3m, 66.2 Å³ per formula unit, energy above the lowest 5.6 kcal/mol; a = 3.196 Å, c = 22.456 Å
   Na (0.333, 0.667, 0.549): 3 O at 2.45 Å
   Mg (0.000, 0.000, 0.654): 4 O at 1.98 Å
   Co (0.667, 0.333, 0.434): 3 O at 1.93 Å
   O (0.667, 0.333, 0.621): 3 Mg at 1.99 Å, 3 Na at 2.45 Å
   O (0.333, 0.667, 0.408): 3 Co at 1.93 Å, 1 Mg at 1.98 Å